Relaxed crystal structures (calculated, ±5 kJ/mol per atom)

### Ca2SnS4
Space group Ama2 (No. 40), 28 atoms in the conventional cell
Cell: a = 9.637 Å, b = 10.018 Å, c = 6.963 Å
Ca ×4 at 0.7500 0.1911 0.6673
Ca ×4 at 0.5000 0.0000 0.2072
Sn ×4 at 0.7500 0.7753 0.6788
S ×4 at 0.7500 0.5640 0.5122
S ×4 at 0.7500 0.9434 0.4404
S ×8 at 0.5524 0.2657 0.3824
Volume 168.1 Å³ per formula unit, formation energy -1057 kJ/mol

### Na4InNbSi3O12
Space group R3c (No. 161), 126 atoms in the conventional cell
Cell: a = 9.118 Å, c = 21.656 Å
Na ×18 at 0.9728 0.6776 0.9115
Na ×6 at 0.6667 0.3333 0.8294
Nb ×6 at 0.6667 0.3333 0.9789
In ×6 at 0.6667 0.3333 0.6865
Si ×18 at 0.6273 0.6603 0.9184
O ×18 at 0.8728 0.3384 0.6464
O ×18 at 0.4743 0.3110 0.0250
O ×18 at 0.6734 0.1542 0.7500
O ×18 at 0.6347 0.4839 0.9172
Volume 259.8 Å³ per formula unit, formation energy -5433 kJ/mol
Same arrangement of atoms: Na4YTaSi3O12, Na4ZnScP3O12, Na4InTaSi3O12, Na4MgInP3O12

### Dy2O3
Space group P-3m1 (No. 164), 5 atoms in the conventional cell
Cell: a = 3.654 Å, c = 5.784 Å
Dy ×2 at 0.6667 0.3333 0.7529
O ×2 at 0.6667 0.3333 0.3522
O ×1 at 0.0000 0.0000 0.0000
Volume 66.9 Å³ per formula unit, formation energy -1849 kJ/mol
Same arrangement of atoms: Be3N2, La2O3, Gd2O3, Y2O3

### Na2Nb2Si3O12
Space group C2/c (No. 15), 76 atoms in the conventional cell
Cell: a = 15.386 Å, b = 8.832 Å, c = 8.888 Å, β = 124.47 °
Na ×4 at 0.0000 0.6108 0.7500
Na ×4 at 0.2500 0.2500 0.5000
Nb ×8 at 0.1063 0.2463 0.0678
Si ×8 at 0.1416 0.3901 0.7386
Si ×4 at 0.0000 0.9573 0.7500
O ×8 at 0.1260 0.3532 0.9022
O ×8 at 0.0610 0.0670 0.9277
O ×8 at 0.9603 0.3272 0.9508
O ×8 at 0.7537 0.6868 0.2274
O ×8 at 0.0854 0.1502 0.2516
O ×8 at 0.1480 0.4274 0.2363
Volume 248.9 Å³ per formula unit, formation energy -5331 kJ/mol

### Cs2RbSb
Space group P1 (No. 1), 4 atoms in the conventional cell
Cell: a = 6.527 Å, b = 6.529 Å, c = 7.559 Å, α = 89.69 °, β = 89.78 °, γ = 60.06 °
Cs ×1 at 0.7086 0.7073 0.6654
Cs ×1 at 0.3743 0.3806 0.2538
Rb ×1 at 0.0416 0.0397 0.8225
Sb ×1 at 0.3755 0.3724 0.7583
Volume 279.1 Å³ per formula unit, formation energy -139 kJ/mol

### Ca11Ti2N10
Space group P1 (No. 1), 46 atoms in the conventional cell
Cell: a = 3.388 Å, b = 14.976 Å, c = 15.399 Å, α = 90.61 °, β = 90.47 °, γ = 95.64 °
Ca ×1 at 0.8702 0.4870 0.4939
Ca ×1 at 0.1151 0.0151 0.9994
Ca ×1 at 0.6042 0.9992 0.8171
Ca ×1 at 0.6282 0.0195 0.1923
Ca ×1 at 0.3751 0.5025 0.3092
Ca ×1 at 0.4102 0.4755 0.6829
Ca ×1 at 0.5262 0.8201 0.9460
Ca ×1 at 0.7015 0.2013 0.0529
Ca ×1 at 0.2537 0.2986 0.5363
Ca ×1 at 0.4601 0.6805 0.4479
Ca ×1 at 0.9730 0.6612 0.6529
Ca ×1 at 0.7789 0.3214 0.3333
Ca ×1 at 0.0447 0.8390 0.1522
Ca ×1 at 0.1821 0.2001 0.8552
Ca ×1 at 0.1654 0.4245 0.8589
Ca ×1 at 0.4487 0.6421 0.0724
Ca ×1 at 0.1556 0.0653 0.3725
Ca ×1 at 0.5476 0.8656 0.5753
Ca ×1 at 0.5622 0.8567 0.3484
Ca ×1 at 0.6421 0.0764 0.6379
Ca ×1 at 0.3566 0.4381 0.1263
Ca ×1 at 0.5027 0.6393 0.8492
Ti ×1 at 0.7211 0.2757 0.7033
Ti ×1 at 0.9479 0.6520 0.2485
Ti ×1 at 0.2106 0.1946 0.2274
Ti ×1 at 0.0436 0.8511 0.7499
N ×1 at 0.6472 0.1138 0.9220
N ×1 at 0.5744 0.9156 0.0704
N ×1 at 0.3174 0.3933 0.4174
N ×1 at 0.4289 0.5838 0.5704
N ×1 at 0.9022 0.5446 0.1728
N ×1 at 0.9486 0.5469 0.7803
N ×1 at 0.0901 0.9600 0.6784
N ×1 at 0.0976 0.9451 0.2818
N ×1 at 0.1908 0.1983 0.6819
N ×1 at 0.0203 0.8077 0.4754
N ×1 at 0.9736 0.6940 0.9732
N ×1 at 0.2697 0.3179 0.2132
N ×1 at 0.6695 0.3216 0.8154
N ×1 at 0.4798 0.7208 0.2226
N ×1 at 0.6964 0.1583 0.2958
N ×1 at 0.5154 0.7815 0.7232
N ×1 at 0.7912 0.3645 0.6190
N ×1 at 0.9233 0.6018 0.3587
N ×1 at 0.1731 0.1273 0.1246
N ×1 at 0.0630 0.9006 0.8618
Volume 388.7 Å³ per formula unit, formation energy -2105 kJ/mol

### NdO2
Space group Fm-3m (No. 225), 12 atoms in the conventional cell
Cell: a = 5.385 Å
Nd ×4 at 0.0000 0.0000 0.0000
O ×8 at 0.7500 0.7500 0.2500
Volume 39.0 Å³ per formula unit, formation energy -881 kJ/mol
Same arrangement of atoms: PdN2, PuH2, Li2N, UN2

### K2SbPO6
Space group Pnma (No. 62), 40 atoms in the conventional cell
Cell: a = 9.346 Å, b = 5.870 Å, c = 10.916 Å
K ×4 at 0.1176 0.7500 0.3404
K ×4 at 0.1735 0.7500 0.6950
Sb ×4 at 0.0000 0.5000 0.0000
P ×4 at 0.1949 0.2500 0.5102
O ×8 at 0.2112 0.9652 0.9721
O ×4 at 0.5346 0.2500 0.3821
O ×4 at 0.6710 0.2500 0.8539
O ×4 at 0.0649 0.2500 0.4298
O ×4 at 0.9983 0.2500 0.8819
Volume 149.7 Å³ per formula unit, formation energy -2176 kJ/mol

---

MgCuYW2O8
Space group P1 (No. 1), 13 atoms in the conventional cell
Cell: a = 5.266 Å, b = 5.804 Å, c = 6.041 Å, α = 108.53 °, β = 90.47 °, γ = 116.66 °
Y ×1 at 0.4864 0.0855 0.6692
Mg ×1 at 0.9411 0.0171 0.9661
Cu ×1 at 0.1308 0.3347 0.5118
W ×1 at 0.7145 0.5751 0.3333
W ×1 at 0.2265 0.6120 0.0418
O ×1 at 0.6903 0.8185 0.6284
O ×1 at 0.7317 0.3357 0.4577
O ×1 at 0.6582 0.7783 0.1331
O ×1 at 0.8111 0.3458 0.0156
O ×1 at 0.2143 0.8442 0.9057
O ×1 at 0.2259 0.2977 0.7967
O ×1 at 0.1361 0.8015 0.3507
O ×1 at 0.2770 0.3812 0.2331
Volume 153.9 Å³ per formula unit, formation energy −2992 kJ/mol

Cs7Fe4S8
Space group C2/c (No. 15), 76 atoms in the conventional cell
Cell: a = 18.993 Å, b = 8.537 Å, c = 16.714 Å, β = 118.44 °
Cs ×4 at 0.0000 0.2293 0.2500
Cs ×8 at 0.9953 0.2500 0.0132
Cs ×8 at 0.7648 0.2391 0.3921
Cs ×8 at 0.7602 0.2582 0.1411
Fe ×8 at 0.0614 0.6142 0.3418
Fe ×8 at 0.0598 0.8480 0.2211
S ×8 at 0.0768 0.5774 0.2105
S ×8 at 0.0797 0.8837 0.3706
S ×8 at 0.1424 0.5377 0.9566
S ×8 at 0.8666 0.0023 0.3176
Volume 595.8 Å³ per formula unit, formation energy −2023 kJ/mol

Na3Ni2C2P2O14
Space group P-1 (No. 2), 46 atoms in the conventional cell
Cell: a = 7.994 Å, b = 8.076 Å, c = 10.078 Å, α = 107.60 °, β = 107.08 °, γ = 102.74 °
Na ×2 at 0.4741 0.5453 0.7438
Na ×2 at 0.0042 0.0117 0.7683
Na ×2 at 0.7627 0.2462 0.7488
Ni ×2 at 0.8123 0.5611 0.6540
Ni ×2 at 0.3075 0.0625 0.6524
P ×2 at 0.9510 0.7078 0.4342
P ×2 at 0.4441 0.1881 0.4241
C ×2 at 0.9796 0.7162 0.9145
C ×2 at 0.4771 0.2466 0.9091
O ×2 at 0.4340 0.6561 0.9590
O ×2 at 0.6700 0.7436 0.6832
O ×2 at 0.5865 0.3444 0.5700
O ×2 at 0.1864 0.4210 0.5309
O ×2 at 0.0410 0.6107 0.3383
O ×2 at 0.5282 0.0706 0.3284
O ×2 at 0.4913 0.7234 0.2048
O ×2 at 0.9730 0.2427 0.1871
O ×2 at 0.1741 0.4271 0.1529
O ×2 at 0.6652 0.9061 0.1481
O ×2 at 0.9382 0.2018 0.9483
O ×2 at 0.1586 0.2104 0.6706
O ×2 at 0.0924 0.8585 0.5852
O ×2 at 0.6934 0.9448 0.5386
Volume 278.8 Å³ per formula unit, formation energy −4053 kJ/mol

Al5Fe3O12
Space group C2/m (No. 12), 80 atoms in the conventional cell
Cell: a = 9.856 Å, b = 5.736 Å, c = 13.841 Å, β = 90.31 °
Al ×4 at 0.0008 0.0000 0.1260
Al ×4 at 0.3221 0.0000 0.7911
Al ×4 at 0.6743 0.0000 0.4540
Al ×4 at 0.3513 0.0000 0.1622
Al ×4 at 0.8261 0.0000 0.6632
Fe ×4 at 0.2500 0.2500 0.0000
Fe ×8 at 0.5721 0.2552 0.6574
O ×4 at 0.1771 0.0000 0.0889
O ×4 at 0.4990 0.0000 0.7504
O ×4 at 0.8402 0.0000 0.4114
O ×4 at 0.3221 0.0000 0.9167
O ×4 at 0.6655 0.0000 0.5838
O ×4 at 0.0150 0.0000 0.2578
O ×8 at 0.4098 0.2499 0.0922
O ×8 at 0.7397 0.2276 0.7468
O ×8 at 0.5993 0.7465 0.4077
Volume 195.6 Å³ per formula unit, formation energy −5245 kJ/mol

Tm2CuAu
Space group Fm-3m (No. 225), 16 atoms in the conventional cell
Cell: a = 6.919 Å
Tm ×8 at 0.7500 0.2500 0.2500
Cu ×4 at 0.0000 0.0000 0.0000
Au ×4 at 0.0000 0.0000 0.5000
Volume 82.8 Å³ per formula unit, formation energy −218 kJ/mol

LiErO2
Space group I4_1/amd (No. 141), 16 atoms in the conventional cell, origin choice 2
Cell: a = 4.400 Å, c = 10.213 Å
Li ×4 at 0.5000 0.7500 0.3750
Er ×4 at 0.0000 0.2500 0.3750
O ×8 at 0.5000 0.7500 0.0983
Volume 49.4 Å³ per formula unit, formation energy −1250 kJ/mol

CeZr7O16
Space group P-4m2 (No. 115), 24 atoms in the conventional cell
Cell: a = 7.231 Å, c = 5.187 Å
Ce ×1 at 0.5000 0.5000 0.5000
Zr ×4 at 0.2469 0.7531 0.0000
Zr ×2 at 0.0000 0.5000 0.4970
Zr ×1 at 0.0000 0.0000 0.5000
O ×4 at 0.5000 0.7668 0.2783
O ×4 at 0.2525 0.5000 0.2059
O ×4 at 0.0000 0.7435 0.2952
O ×4 at 0.0000 0.7683 0.7950
Volume 271.2 Å³ per formula unit, formation energy −8723 kJ/mol

Co3O4
Space group Fd-3m (No. 227), 56 atoms in the conventional cell, origin choice 2
Cell: a = 8.043 Å
Co ×16 at 0.0000 0.5000 0.0000
Co ×8 at 0.8750 0.3750 0.3750
O ×32 at 0.4862 0.7638 0.9862
Volume 65.0 Å³ per formula unit, formation energy −927 kJ/mol